## Crystal structures (computed, ±0.03 eV per atom)

### DyTmO3
Space group Pnma (No. 62), 20 atoms in the conventional cell
Cell: a = 5.872 Å, b = 8.294 Å, c = 5.598 Å
Dy ×4; neighbours 8 O at 2.23–3.07 Å
Tm ×4; neighbours 6 O at 2.18–2.28 Å
O ×4; neighbours 2 Dy at 2.23–2.34 Å, 2 Tm at 2.28 Å
O ×8; neighbours 2 Tm at 2.18–2.20 Å, 3 Dy at 2.23–3.07 Å
Volume 68.2 Å³ per formula unit, formation energy -19.18 eV per formula unit

---

### Ca2Sn9O13
Space group Cm (No. 8), 48 atoms in the conventional cell
Cell: a = 10.672 Å, b = 3.220 Å, c = 23.374 Å, β = 97.86 °
Ca ×2; neighbours 7 O at 2.36–2.60 Å
Ca ×2; neighbours 7 O at 2.36–2.50 Å
Sn ×2; neighbours 6 O at 2.04–2.11 Å
Sn ×2; neighbours 3 O at 2.12–2.25 Å
Sn ×2; neighbours 3 O at 2.14–2.21 Å
Sn ×2; neighbours 3 O at 2.13–2.19 Å
Sn ×2; neighbours 3 O at 2.13–2.21 Å
Sn ×2; neighbours 6 O at 2.03–2.21 Å
Sn ×2; neighbours 5 O at 2.08–2.53 Å
Sn ×2; neighbours 3 O at 2.12–2.16 Å
Sn ×2; neighbours 3 O at 2.15 Å
O ×2; neighbours 3 Sn at 2.03–2.12 Å
O ×2; neighbours 2 Sn at 2.04–2.12 Å, 2 Ca at 2.40 Å
O ×2; neighbours 2 Sn at 2.08–2.15 Å, 2 Ca at 2.38 Å
O ×2; neighbours 2 Sn at 2.06 Å, 1 Ca at 2.36 Å
O ×2; neighbours 4 Sn at 2.14–2.53 Å, 1 Ca at 2.36 Å
O ×2; neighbours 3 Sn at 2.21–2.25 Å, 2 Ca at 2.60 Å
O ×2; neighbours 3 Sn at 2.21 Å, 2 Ca at 2.47 Å
O ×2; neighbours 2 Sn at 2.16 Å, 2 Ca at 2.44 Å
O ×2; neighbours 2 Sn at 2.15 Å, 2 Ca at 2.50 Å
O ×2; neighbours 3 Sn at 2.04–2.13 Å
O ×2; neighbours 3 Sn at 2.04–2.13 Å
O ×2; neighbours 3 Sn at 2.11–2.21 Å
O ×2; neighbours 3 Sn at 2.11–2.19 Å
Volume 397.8 Å³ per formula unit, formation energy -41.94 eV per formula unit

---

### Li2Cr2FeO6
Space group P-1 (No. 2), 33 atoms in the conventional cell
Cell: a = 6.493 Å, b = 6.501 Å, c = 8.319 Å, α = 70.83 °, β = 70.91 °, γ = 83.08 °
Li ×2; neighbours 6 O at 2.03–2.29 Å
Li ×2; neighbours 6 O at 2.06–2.19 Å
Li ×2; neighbours 6 O at 2.04–2.26 Å
Cr ×2; neighbours 6 O at 1.94–1.99 Å
Cr ×2; neighbours 6 O at 1.94–2.00 Å
Cr ×2; neighbours 6 O at 1.92–2.01 Å
Fe ×1; neighbours 6 O at 1.99–2.02 Å
Fe ×2; neighbours 6 O at 1.86–2.15 Å
O ×2; neighbours 1 Fe at 1.90 Å, 2 Cr at 1.96–1.99 Å, 2 Li at 2.13–2.24 Å
O ×2; neighbours 2 Cr at 1.93–1.99 Å, 1 Fe at 2.02 Å, 2 Li at 2.06–2.17 Å
O ×2; neighbours 1 Fe at 1.89 Å, 2 Cr at 2.00 Å, 2 Li at 2.12–2.26 Å
O ×2; neighbours 1 Cr at 1.92 Å, 2 Fe at 2.00–2.04 Å, 2 Li at 2.03 Å
O ×2; neighbours 2 Fe at 1.88–1.99 Å, 1 Cr at 1.99 Å, 2 Li at 2.15–2.29 Å
O ×2; neighbours 3 Cr at 1.95–1.97 Å, 2 Li at 2.11–2.14 Å
O ×2; neighbours 2 Fe at 1.86–2.15 Å, 1 Cr at 1.99 Å, 2 Li at 2.04–2.13 Å
O ×2; neighbours 3 Cr at 1.94–1.99 Å, 2 Li at 2.10–2.19 Å
O ×2; neighbours 3 Cr at 1.94–1.97 Å, 2 Li at 2.13 Å
Volume 104.5 Å³ per formula unit, formation energy -22.89 eV per formula unit

---

### SnVP2O8
Space group P2_1/m (No. 11), 24 atoms in the conventional cell
Cell: a = 4.880 Å, b = 5.818 Å, c = 9.887 Å, β = 90.37 °
V ×2; neighbours 6 O at 2.06–2.22 Å
Sn ×2; neighbours 6 O at 1.98–2.11 Å
P ×2; neighbours 4 O at 1.48–1.58 Å
P ×2; neighbours 4 O at 1.49–1.57 Å
O ×2; neighbours 1 P at 1.48 Å, 1 V at 2.07 Å
O ×2; neighbours 1 P at 1.53 Å, 1 Sn at 1.98 Å
O ×2; neighbours 1 P at 1.49 Å, 1 V at 2.06 Å
O ×2; neighbours 1 P at 1.53 Å, 1 Sn at 2.01 Å
O ×4; neighbours 1 P at 1.58 Å, 1 Sn at 2.11 Å, 1 V at 2.15 Å
O ×4; neighbours 1 P at 1.57 Å, 1 Sn at 2.06 Å, 1 V at 2.22 Å
Volume 140.4 Å³ per formula unit, formation energy -28.01 eV per formula unit